## Crystal structures (calculated, machine-learned potential, ±0.05 eV per atom)

### FeAl3Si2
Space group I4cm (No. 108), 24 atoms in the conventional cell
Cell: a = 6.023 Å, c = 9.531 Å
Al ×4 at 0.0000 0.0000 0.4978; neighbours 2 Fe at 2.32–2.45 Å, 4 Al at 2.66 Å, 4 Si at 2.68 Å
Al ×8 at 0.1617 0.3383 0.1446; neighbours 2 Fe at 2.49 Å, 4 Si at 2.59–2.77 Å, 3 Al at 2.66–2.75 Å
Fe ×4 at 0.5000 0.5000 0.2543; neighbours 6 Al at 2.32–2.49 Å, 4 Si at 2.50 Å
Si ×8 at 0.3541 0.1459 0.3544; neighbours 1 Si at 2.49 Å, 2 Fe at 2.50 Å, 6 Al at 2.59–2.77 Å
Volume 86.4 Å³ per formula unit, formation energy -1.03 eV per formula unit

### SrHg2Tl2
Space group P4_2/mnm (No. 136), 20 atoms in the conventional cell
Cell: a = 10.410 Å, c = 4.969 Å
Sr ×4 at 0.3537 0.3537 0.0000; neighbours 9 Hg at 3.49–3.80 Å, 6 Tl at 3.52–3.98 Å, 1 Sr at 4.31 Å
Tl ×8 at 0.6450 0.0287 0.0000; neighbours 2 Hg at 2.99 Å, 5 Tl at 3.08–3.30 Å, 3 Sr at 3.52–3.98 Å
Hg ×4 at 0.6876 0.3124 0.0000; neighbours 2 Hg at 2.83 Å, 2 Tl at 2.99 Å, 4 Sr at 3.49–3.50 Å
Hg ×4 at 0.0955 0.0955 0.0000; neighbours 3 Hg at 2.81–2.83 Å, 2 Tl at 2.99 Å, 5 Sr at 3.58–3.80 Å
Volume 134.6 Å³ per formula unit, formation energy -1.83 eV per formula unit

### Cs2MnCl4
Space group I4/mmm (No. 139), 14 atoms in the conventional cell
Cell: a = 5.083 Å, c = 16.748 Å
Cs ×4 at 0.5000 0.5000 0.8559; neighbours 9 Cl at 3.44–3.60 Å
Mn ×2 at 0.5000 0.5000 0.5000; neighbours 6 Cl at 2.52–2.54 Å
Cl ×4 at 0.5000 0.5000 0.6507; neighbours 1 Mn at 2.52 Å, 5 Cs at 3.44–3.60 Å
Cl ×4 at 0.5000 0.0000 0.5000; neighbours 2 Mn at 2.54 Å, 4 Cs at 3.50 Å
Volume 216.3 Å³ per formula unit, formation energy -14.85 eV per formula unit
Same arrangement of atoms: Sr2CoO4, Sr2IrO4, Ba2ZrO4, Sr2MoO4

### PrNd3
Space group I4/mmm (No. 139), 8 atoms in the conventional cell
Cell: a = 5.098 Å, c = 10.166 Å
Pr ×2 at 0.0000 0.0000 0.0000; neighbours 12 Nd at 3.60 Å
Nd ×4 at 0.5000 0.0000 0.7500; neighbours 4 Pr at 3.60 Å, 8 Nd at 3.60 Å
Nd ×2 at 0.0000 0.0000 0.5000; neighbours 8 Nd at 3.60 Å, 4 Pr at 3.60 Å
Volume 132.1 Å³ per formula unit, formation energy 0.05 eV per formula unit
Same arrangement of atoms: Mg3In, Dy3Zr, Ir3Pb, AuIn3

### YbFe5Al7
Space group Imm2 (No. 44), 26 atoms in the conventional cell
Cell: a = 5.007 Å, b = 8.631 Å, c = 8.623 Å
Yb ×2 at 0.5000 0.0000 0.4957; neighbours 10 Al at 2.88–3.20 Å, 10 Fe at 3.20–3.33 Å
Al ×2 at 0.5000 0.0000 0.8391; neighbours 4 Fe at 2.61 Å, 5 Al at 2.68–2.86 Å, 1 Yb at 2.96 Å
Al ×2 at 0.5000 0.0000 0.1621; neighbours 6 Fe at 2.61–2.65 Å, 3 Al at 2.79–2.90 Å, 1 Yb at 2.88 Å
Al ×4 at 0.0000 0.8413 0.0077; neighbours 5 Fe at 2.57–2.66 Å, 4 Al at 2.74–2.78 Å, 1 Yb at 2.95 Å
Al ×2 at 0.0000 0.0000 0.7270; neighbours 4 Fe at 2.50 Å, 6 Al at 2.68–2.78 Å, 2 Yb at 3.20 Å
Al ×4 at 0.5000 0.2916 0.9955; neighbours 5 Fe at 2.48–2.68 Å, 5 Al at 2.69–2.90 Å, 2 Yb at 3.08 Å
Fe ×8 at 0.7518 0.7503 0.7513; neighbours 7 Al at 2.48–2.66 Å, 3 Fe at 2.49–2.52 Å, 2 Yb at 3.26–3.33 Å
Fe ×2 at 0.0000 0.0000 0.2644; neighbours 4 Fe at 2.50 Å, 6 Al at 2.60–2.68 Å, 2 Yb at 3.20 Å
Volume 186.3 Å³ per formula unit, formation energy -4.02 eV per formula unit

### CN2S
Space group P2_1/c (No. 14), 16 atoms in the conventional cell
Cell: a = 3.739 Å, b = 10.471 Å, c = 6.072 Å, β = 103.63 °
C ×4 at 0.3859 0.4485 0.9466; neighbours 2 N at 1.34 Å, 1 C at 1.43 Å
S ×4 at 0.6862 0.1186 0.8128; neighbours 2 N at 1.61 Å
N ×4 at 0.1952 0.4745 0.7346; neighbours 1 C at 1.34 Å, 1 S at 1.62 Å
N ×4 at 0.4009 0.1558 0.5779; neighbours 1 C at 1.35 Å, 1 S at 1.61 Å
Volume 57.8 Å³ per formula unit, formation energy 1.89 eV per formula unit

### CsNa3
Space group Fm-3m (No. 225), 16 atoms in the conventional cell
Cell: a = 9.426 Å
Cs ×4 at 0.5000 0.0000 0.0000; neighbours 14 Na at 4.08–4.71 Å
Na ×8 at 0.7500 0.7500 0.7500; neighbours 4 Cs at 4.08 Å, 4 Na at 4.08 Å
Na ×4 at 0.5000 0.5000 0.0000; neighbours 8 Na at 4.08 Å, 6 Cs at 4.71 Å
Volume 209.4 Å³ per formula unit, formation energy 0.24 eV per formula unit
Same arrangement of atoms: CsRb3, Mg3Tb, Li3Bi

### IO2
Space group P2_1/c (No. 14), 24 atoms in the conventional cell
Cell: a = 7.694 Å, b = 6.631 Å, c = 8.295 Å, β = 116.26 °
I ×4 at 0.3603 0.8718 0.1847; neighbours 2 O at 1.91 Å
I ×4 at 0.8198 0.7449 0.6420; neighbours 4 O at 1.78–2.12 Å
O ×4 at 0.5585 0.7411 0.0075; neighbours 1 I at 1.82 Å
O ×4 at 0.8191 0.6494 0.8427; neighbours 1 I at 1.78 Å
O ×4 at 0.1874 0.9520 0.9442; neighbours 2 I at 1.92–2.06 Å
O ×4 at 0.1899 0.9506 0.2849; neighbours 2 I at 1.91–2.12 Å
Volume 47.4 Å³ per formula unit, formation energy -0.71 eV per formula unit


## Crystal structures (±0.7 kcal/mol per atom)

### Li3AlFe2O6
Space group P-1 (No. 2), 24 atoms in the conventional cell
Cell: a = 5.291 Å, b = 5.816 Å, c = 7.808 Å, α = 90.46 °, β = 97.90 °, γ = 90.36 °
Li ×2 at 0.8309 0.8425 0.9089; neighbours 5 O at 1.99–2.08 Å
Li ×2 at 0.6547 0.6604 0.5765; neighbours 5 O at 1.94–2.18 Å
Li ×2 at 0.4937 0.8321 0.2578; neighbours 5 O at 1.92–2.08 Å
Al ×2 at 0.0026 0.6682 0.2497; neighbours 5 O at 1.78–2.00 Å
Fe ×2 at 0.8236 0.1708 0.4101; neighbours 5 O at 1.86–2.08 Å
Fe ×2 at 0.3414 0.6769 0.9304; neighbours 5 O at 1.88–2.09 Å
O ×2 at 0.0135 0.6444 0.7494; neighbours 1 Al at 1.82 Å, 2 Fe at 1.94–2.09 Å, 2 Li at 2.03–2.18 Å
O ×2 at 0.8460 0.1847 0.9088; neighbours 1 Al at 1.78 Å, 1 Fe at 1.88 Å, 3 Li at 1.99–2.08 Å
O ×2 at 0.8517 0.8355 0.4063; neighbours 1 Al at 1.83 Å, 2 Fe at 1.96–2.08 Å, 2 Li at 2.07 Å
O ×2 at 0.6957 0.3302 0.5873; neighbours 1 Fe at 1.86 Å, 1 Al at 1.90 Å, 3 Li at 1.92–2.10 Å
O ×2 at 0.4850 0.8328 0.7553; neighbours 2 Fe at 1.89–1.94 Å, 3 Li at 1.96–2.05 Å
O ×2 at 0.6743 0.6543 0.0896; neighbours 2 Fe at 1.93–2.02 Å, 1 Al at 2.00 Å, 2 Li at 2.01–2.05 Å
Volume 119.0 Å³ per formula unit, formation energy -634 kcal/mol

### LiAlFeO4
Space group P2_1/c (No. 14), 28 atoms in the conventional cell
Cell: a = 2.871 Å, b = 9.902 Å, c = 9.230 Å, β = 92.05 °
Li ×4 at 0.6886 0.6267 0.9181; neighbours 5 O at 1.92–2.38 Å
Al ×4 at 0.7611 0.1275 0.9947; neighbours 6 O at 1.83–1.99 Å
Fe ×4 at 0.2454 0.3488 0.7719; neighbours 6 O at 1.76–2.17 Å
O ×4 at 0.7392 0.9617 0.8971; neighbours 3 Al at 1.87–1.99 Å, 1 Fe at 1.92 Å
O ×4 at 0.6884 0.4385 0.8675; neighbours 2 Fe at 1.76–2.06 Å, 2 Li at 1.92–2.38 Å
O ×4 at 0.2549 0.2124 0.9087; neighbours 2 Al at 1.83–1.85 Å, 1 Fe at 1.85 Å, 1 Li at 2.26 Å
O ×4 at 0.1981 0.7537 0.8442; neighbours 2 Fe at 1.89–2.17 Å, 1 Al at 1.90 Å, 2 Li at 1.99–2.06 Å
Volume 65.6 Å³ per formula unit, formation energy -367 kcal/mol


## Polymorphs of Fe3Al (±7 meV/atom)

a) Fm-3m, 47.8 Å³ per formula unit, energy above the lowest 5 meV/atom
   Al: 14 Fe at 2.49–2.88 Å
   Fe: 8 Fe at 2.49 Å, 6 Al at 2.88 Å
   Fe: 10 Fe at 2.49–2.88 Å, 4 Al at 2.49 Å
b) Pm-3m, 48.5 Å³ per formula unit, energy above the lowest 0 meV/atom
   Al: 12 Fe at 2.58 Å
   Fe: 8 Fe at 2.58 Å, 4 Al at 2.58 Å
c) Cmmm, 48.5 Å³ per formula unit, energy above the lowest 100 meV/atom
   Al: 8 Fe at 2.49–2.84 Å, 4 Al at 2.54 Å
   Fe: 10 Fe at 2.47–3.03 Å, 4 Al at 2.49–2.84 Å
   Fe: 14 Fe at 2.47–3.03 Å


## Polymorphs of Mg6AlFeO8 (±2 kcal/mol)

a) P4/mmm, 147.4 Å³ per formula unit, relative energy 0.0 kcal/mol; a = 4.174 Å, c = 8.464 Å
   Mg: 6 O at 2.05–2.18 Å
   Al: 6 O at 1.80–2.09 Å
   Fe: 6 O at 2.09–2.44 Å
   O: 0 to 2 Al at 1.80–2.09 Å, 4 to 6 Mg at 2.05–2.18 Å, 0 to 2 Fe at 2.09–2.44 Å

b) Amm2, 147.8 Å³ per formula unit, relative energy 15.4 kcal/mol; a = 8.424 Å, b = 5.936 Å, c = 5.912 Å
   Mg: 6 O at 1.98–2.31 Å
   Al: 6 O at 1.91–2.28 Å
   Fe: 6 O at 2.09–2.23 Å
   O: 0 to 2 Al at 1.91–2.28 Å, 2 to 6 Mg at 1.98–2.31 Å, 0 to 2 Fe at 2.09–2.23 Å


## Polymorphs of AlFeO3 (±3 kJ/mol)

1) Amm2, 54.0 Å³ per formula unit, relative energy 36.8 kJ/mol; a = 3.084 Å, b = 3.757 Å, c = 9.325 Å
   Al: 5 O at 1.76–1.90 Å
   Fe: 6 O at 1.96–2.08 Å
   O: 1 to 2 Al at 1.76–1.90 Å, 2 Fe at 1.96–2.08 Å
2) P6_3/mmc, 49.5 Å³ per formula unit, relative energy 94.2 kJ/mol; a = 3.110 Å, c = 11.817 Å
   Al: 6 O at 2.01 Å
   Fe: 5 O at 1.80–2.05 Å
   O: 0 to 3 Al at 2.01 Å, 1 to 3 Fe at 1.80–2.05 Å
3) Pnma, 43.8 Å³ per formula unit, relative energy 30.4 kJ/mol; a = 5.043 Å, b = 7.255 Å, c = 4.788 Å
   Al: 6 O at 1.85–1.96 Å
   Fe: 6 O at 1.95–2.25 Å
   O: 2 Fe at 1.95–2.25 Å, 2 Al at 1.85–1.96 Å
4) Pna2_1, 48.6 Å³ per formula unit, relative energy 0.0 kJ/mol; a = 4.957 Å, b = 8.512 Å, c = 9.218 Å
   Al: 4 to 6 O at 1.74–1.96 Å
   Fe: 6 O at 1.87–2.31 Å
   O: 0 to 3 Al at 1.74–1.96 Å, 1 to 3 Fe at 1.87–2.31 Å
5) Pna2_1, 44.2 Å³ per formula unit, relative energy 29.2 kJ/mol; a = 5.056 Å, b = 4.885 Å, c = 7.151 Å
   Al: 6 O at 1.87–1.97 Å
   Fe: 6 O at 1.95–2.22 Å
   O: 2 Al at 1.87–1.97 Å, 2 Fe at 1.95–2.22 Å
6) R-3, 46.0 Å³ per formula unit, relative energy 5.3 kJ/mol; a = 4.884 Å, c = 13.368 Å
   Al: 6 O at 1.87–1.95 Å
   Fe: 6 O at 1.93–2.12 Å
   O: 2 Al at 1.87–1.95 Å, 2 Fe at 1.93–2.12 Å


## Crystal structures (±0.05 eV per atom)

Al2FeN3
Space group Cmc2_1 (No. 36), 24 atoms in the conventional cell
Cell: a = 9.466 Å, b = 5.456 Å, c = 5.013 Å
Al ×8 at 0.6684 0.6643 0.9914; neighbours 4 N at 1.88 Å
Fe ×4 at 0.0000 0.6668 0.9878; neighbours 4 N at 1.96 Å
N ×8 at 0.6728 0.6613 0.3684; neighbours 3 Al at 1.88 Å, 1 Fe at 1.98 Å
N ×4 at 0.5000 0.1795 0.3804; neighbours 2 Al at 1.89 Å, 2 Fe at 1.96 Å
Volume 64.7 Å³ per formula unit, formation energy −5.96 eV per formula unit

AlFeN2
Space group Pbca (No. 61), 64 atoms in the conventional cell
Cell: a = 5.174 Å, b = 10.559 Å, c = 13.152 Å
Al ×8 at 0.1440 0.5377 0.1857; neighbours 4 N at 1.86–1.89 Å
Al ×8 at 0.3059 0.7906 0.0620; neighbours 4 N at 1.86–1.91 Å
Fe ×8 at 0.1798 0.4578 0.4401; neighbours 4 N at 1.92–2.02 Å, 2 Fe at 2.54–2.60 Å
Fe ×8 at 0.3023 0.7861 0.3054; neighbours 4 N at 1.95–2.10 Å, 1 Fe at 2.54 Å
N ×8 at 0.1974 0.9784 0.3034; neighbours 2 Al at 1.86–1.88 Å, 2 Fe at 1.92–2.10 Å
N ×8 at 0.1692 0.7818 0.4447; neighbours 2 Al at 1.86–1.88 Å, 2 Fe at 1.96–2.02 Å
N ×8 at 0.2061 0.9609 0.0701; neighbours 2 Al at 1.87–1.89 Å, 2 Fe at 1.92–2.00 Å
N ×8 at 0.1577 0.7163 0.1808; neighbours 2 Al at 1.89–1.91 Å, 2 Fe at 1.95–1.99 Å
Volume 44.9 Å³ per formula unit, formation energy −2.24 eV per formula unit

AlFe3N
Space group Pm-3m (No. 221), 5 atoms in the conventional cell
Cell: a = 3.785 Å
Al ×1 at 0.5000 0.5000 0.5000; neighbours 12 Fe at 2.68 Å
Fe ×3 at 0.5000 0.0000 0.0000; neighbours 2 N at 1.89 Å, 4 Al at 2.68 Å, 8 Fe at 2.68 Å
N ×1 at 0.0000 0.0000 0.0000; neighbours 6 Fe at 1.89 Å
Volume 54.2 Å³ per formula unit, formation energy −0.88 eV per formula unit
Same arrangement of atoms: CuMn3N, Pd3SnC, Tb3TlC, La3InN

Na4AlFe3O8
Space group P1 (No. 1), 16 atoms in the conventional cell
Cell: a = 5.311 Å, b = 5.609 Å, c = 7.076 Å, α = 89.88 °, β = 89.96 °, γ = 89.89 °
Na ×1 at 0.5085 0.0718 0.6258; neighbours 5 O at 2.28–3.03 Å
Na ×1 at 0.0040 0.9286 0.3776; neighbours 5 O at 2.32–3.00 Å
Na ×1 at 0.0062 0.4245 0.1181; neighbours 5 O at 2.28–3.02 Å
Na ×1 at 0.5097 0.5798 0.8777; neighbours 5 O at 2.27–3.04 Å
Al ×1 at 0.0209 0.9326 0.8738; neighbours 4 O at 1.76 Å
Fe ×1 at 0.0217 0.4314 0.6317; neighbours 4 O at 1.86–1.89 Å
Fe ×1 at 0.5224 0.5669 0.3737; neighbours 4 O at 1.86 Å
Fe ×1 at 0.5201 0.0660 0.1215; neighbours 4 O at 1.86 Å
O ×1 at 0.9421 0.1075 0.6735; neighbours 1 Al at 1.77 Å, 1 Fe at 1.89 Å, 3 Na at 2.34–3.03 Å
O ×1 at 0.4436 0.8894 0.3391; neighbours 2 Fe at 1.87 Å, 3 Na at 2.30–3.00 Å
O ×1 at 0.4418 0.3877 0.1596; neighbours 2 Fe at 1.87 Å, 3 Na at 2.29–3.02 Å
O ×1 at 0.9418 0.6295 0.8378; neighbours 1 Al at 1.77 Å, 1 Fe at 1.88 Å, 3 Na at 2.32–3.04 Å
O ×1 at 0.3676 0.4539 0.5917; neighbours 2 Fe at 1.86 Å, 2 Na at 2.27 Å
O ×1 at 0.8691 0.5384 0.4105; neighbours 2 Fe at 1.86 Å, 2 Na at 2.28–2.32 Å
O ×1 at 0.8679 0.0378 0.0785; neighbours 1 Al at 1.76 Å, 1 Fe at 1.88 Å, 2 Na at 2.31 Å
O ×1 at 0.3487 0.9542 0.9097; neighbours 1 Al at 1.76 Å, 1 Fe at 1.86 Å, 2 Na at 2.28 Å
Volume 210.8 Å³ per formula unit, formation energy −33.24 eV per formula unit